Relaxed crystal structures (calculated, ±0.04 eV/atom)

### TmWClO4
Space group C2/m (No. 12), 28 atoms in the conventional cell
Cell: a = 10.130 Å, b = 7.184 Å, c = 6.794 Å, β = 107.46 °
Tm ×4 at 0.2790 0.0000 0.3867; neighbours 6 O at 2.25–2.59 Å, 2 Cl at 2.67–2.71 Å
W ×4 at 0.1368 0.0000 0.7674; neighbours 4 O at 1.75–1.79 Å
Cl ×4 at 0.5103 0.0000 0.2648; neighbours 2 Tm at 2.67–2.71 Å
O ×4 at 0.0458 0.0000 0.3054; neighbours 1 W at 1.77 Å, 1 Tm at 2.26 Å
O ×8 at 0.7988 0.8079 0.3451; neighbours 1 W at 1.79 Å, 2 Tm at 2.25–2.59 Å
O ×4 at 0.2038 0.0000 0.0370; neighbours 1 W at 1.75 Å, 1 Tm at 2.27 Å
Volume 117.9 Å³ per formula unit, formation energy −2.775 eV/atom

---

### TmWClO4
Space group P-1 (No. 2), 14 atoms in the conventional cell
Cell: a = 5.946 Å, b = 6.468 Å, c = 6.851 Å, α = 74.25 °, β = 77.08 °, γ = 70.91 °
Tm ×2 at 0.2360 0.2042 0.8732; neighbours 6 O at 2.24–3.14 Å, 2 Cl at 2.69 Å
W ×2 at 0.3791 0.3553 0.2657; neighbours 4 O at 1.76–1.81 Å
Cl ×2 at 0.0023 0.0278 0.2322; neighbours 2 Tm at 2.69 Å
O ×2 at 0.3486 0.2557 0.5327; neighbours 1 W at 1.76 Å, 1 Tm at 2.24 Å
O ×2 at 0.4237 0.4744 0.8074; neighbours 1 W at 1.77 Å, 1 Tm at 2.26 Å
O ×2 at 0.9050 0.4869 0.8092; neighbours 1 W at 1.77 Å, 2 Tm at 2.24–3.14 Å
O ×2 at 0.4796 0.1267 0.1321; neighbours 1 W at 1.81 Å, 2 Tm at 2.26–2.38 Å
Volume 118.5 Å³ per formula unit, formation energy −2.776 eV/atom

---

### UCl2O3
Space group P-1 (No. 2), 12 atoms in the conventional cell
Cell: a = 6.138 Å, b = 6.280 Å, c = 6.614 Å, α = 84.06 °, β = 68.11 °, γ = 89.79 °
U ×2 at 0.3250 0.1965 0.1624; neighbours 4 O at 1.76–2.52 Å, 4 Cl at 2.73–3.45 Å
Cl ×2 at 0.9855 0.8259 0.2794; neighbours 1 O at 1.65 Å, 2 U at 2.97–3.45 Å
Cl ×2 at 0.5021 0.4341 0.7596; neighbours 2 U at 2.73–2.75 Å
O ×2 at 0.0544 0.3179 0.2059; neighbours 1 U at 1.76 Å
O ×2 at 0.6089 0.0730 0.1096; neighbours 2 U at 1.83–2.52 Å
O ×2 at 0.2372 0.1070 0.5077; neighbours 1 Cl at 1.65 Å, 1 U at 2.15 Å
Volume 117.6 Å³ per formula unit, formation energy −2.044 eV/atom

---

### U5ClO12
Space group Pmma (No. 51), 36 atoms in the conventional cell
Cell: a = 19.574 Å, b = 4.128 Å, c = 7.095 Å
U ×4 at 0.3545 0.0000 0.2087; neighbours 6 O at 2.06–2.26 Å, 1 Cl at 3.21 Å
U ×4 at 0.9302 0.0000 0.3340; neighbours 6 O at 2.06–2.33 Å, 1 Cl at 2.74 Å
U ×2 at 0.7500 0.0000 0.2472; neighbours 7 O at 2.06–2.66 Å
Cl ×2 at 0.0000 0.0000 0.0000; neighbours 4 U at 2.74–3.21 Å
O ×4 at 0.5482 0.0000 0.6286; neighbours 3 U at 2.13–2.33 Å
O ×4 at 0.6473 0.0000 0.1091; neighbours 3 U at 2.20–2.26 Å
O ×4 at 0.3570 0.5000 0.2074; neighbours 2 U at 2.06 Å
O ×2 at 0.7500 0.5000 0.2433; neighbours 2 U at 2.06 Å
O ×2 at 0.7500 0.0000 0.8716; neighbours 3 U at 2.12–2.66 Å
O ×4 at 0.9314 0.5000 0.3281; neighbours 2 U at 2.06 Å
O ×4 at 0.6717 0.0000 0.4808; neighbours 3 U at 2.25 Å
Volume 286.6 Å³ per formula unit, formation energy −3.390 eV/atom

---

### UClO5
Space group P-1 (No. 2), 56 atoms in the conventional cell
Cell: a = 5.826 Å, b = 8.504 Å, c = 19.244 Å, α = 87.16 °, β = 85.63 °, γ = 83.23 °
U ×2 at 0.5058 0.9576 0.8172; neighbours 7 O at 1.81–2.72 Å, 2 Cl at 3.72 Å
U ×2 at 0.0602 0.4447 0.3137; neighbours 7 O at 1.81–2.74 Å, 1 Cl at 3.68 Å
U ×2 at 0.0108 0.0906 0.7380; neighbours 6 O at 1.80–2.40 Å
U ×2 at 0.5526 0.5712 0.2313; neighbours 6 O at 1.80–2.40 Å
Cl ×2 at 0.5994 0.2202 0.9587; neighbours 2 O at 1.47–1.49 Å, 1 U at 3.72 Å
Cl ×2 at 0.8785 0.7140 0.4645; neighbours 2 O at 1.46–1.49 Å
Cl ×2 at 0.3210 0.8108 0.5843; neighbours 2 O at 1.47–1.49 Å, 1 U at 3.68 Å
Cl ×2 at 0.0804 0.3338 0.0920; neighbours 2 O at 1.47–1.49 Å, 1 U at 3.72 Å
O ×2 at 0.1304 0.0988 0.8262; neighbours 2 U at 1.89–2.37 Å
O ×2 at 0.3827 0.5874 0.3187; neighbours 2 U at 1.89–2.36 Å
O ×2 at 0.3472 0.9758 0.7222; neighbours 2 U at 2.09 Å
O ×2 at 0.2632 0.4545 0.2179; neighbours 2 U at 2.09–2.12 Å
O ×2 at 0.6325 0.1676 0.7921; neighbours 3 U at 2.03–2.40 Å
O ×2 at 0.8777 0.6516 0.2838; neighbours 3 U at 2.03–2.40 Å
O ×2 at 0.3730 0.7846 0.8509; neighbours 1 U at 1.81 Å
O ×2 at 0.2253 0.2792 0.3568; neighbours 1 U at 1.81 Å
O ×2 at 0.3595 0.2752 0.5565; neighbours 1 Cl at 1.46 Å
O ×2 at 0.1669 0.8380 0.0213; neighbours 1 Cl at 1.47 Å
O ×2 at 0.8230 0.8885 0.7719; neighbours 2 U at 2.02–2.19 Å
O ×2 at 0.7862 0.3724 0.2724; neighbours 2 U at 2.01–2.20 Å
O ×2 at 0.7882 0.8256 0.9161; neighbours 1 Cl at 1.49 Å, 1 U at 2.72 Å
O ×2 at 0.7600 0.3477 0.4197; neighbours 1 Cl at 1.49 Å, 1 U at 2.74 Å
O ×2 at 0.4621 0.0988 0.9351; neighbours 1 Cl at 1.49 Å, 1 U at 2.60 Å
O ×2 at 0.0446 0.5883 0.4319; neighbours 1 Cl at 1.49 Å, 1 U at 2.62 Å
O ×2 at 0.9292 0.0866 0.6498; neighbours 1 U at 1.80 Å
O ×2 at 0.6932 0.5690 0.1446; neighbours 1 U at 1.80 Å
O ×2 at 0.2417 0.9247 0.5290; neighbours 1 Cl at 1.47 Å
O ×2 at 0.1921 0.4622 0.0545; neighbours 1 Cl at 1.47 Å
Volume 117.9 Å³ per formula unit, formation energy −1.640 eV/atom

---

### UClO5
Space group P-1 (No. 2), 56 atoms in the conventional cell
Cell: a = 6.653 Å, b = 7.628 Å, c = 18.923 Å, α = 92.50 °, β = 90.00 °, γ = 107.04 °
U ×2 at 0.3074 0.9324 0.3021; neighbours 7 O at 1.89–2.66 Å, 1 Cl at 3.56 Å
U ×2 at 0.2251 0.4514 0.7890; neighbours 7 O at 1.78–2.55 Å
U ×2 at 0.7099 0.0697 0.1902; neighbours 7 O at 1.89–2.70 Å, 1 Cl at 3.63 Å
U ×2 at 0.7542 0.5450 0.7182; neighbours 7 O at 1.78–2.57 Å
Cl ×2 at 0.6317 0.2399 0.4309; neighbours 2 O at 1.47–1.50 Å, 1 U at 3.56 Å
Cl ×2 at 0.7908 0.8105 0.9107; neighbours 2 O at 1.46–1.49 Å
Cl ×2 at 0.3508 0.7634 0.0633; neighbours 2 O at 1.46–1.50 Å, 1 U at 3.63 Å
Cl ×2 at 0.1656 0.2136 0.5711; neighbours 2 O at 1.47–1.48 Å
O ×2 at 0.4177 0.7491 0.3361; neighbours 2 U at 1.89–2.39 Å
O ×2 at 0.1117 0.4012 0.8738; neighbours 1 U at 1.78 Å
O ×2 at 0.2196 0.1362 0.2762; neighbours 2 U at 1.90–2.38 Å
O ×2 at 0.3595 0.5070 0.7035; neighbours 2 U at 1.85–2.57 Å
O ×2 at 0.9675 0.9124 0.3786; neighbours 1 Cl at 1.48 Å, 1 U at 2.66 Å
O ×2 at 0.7300 0.2988 0.0081; neighbours 1 Cl at 1.46 Å
O ×2 at 0.4243 0.0936 0.4293; neighbours 1 Cl at 1.50 Å, 1 U at 2.66 Å
O ×2 at 0.7306 0.6552 0.9567; neighbours 1 Cl at 1.46 Å
O ×2 at 0.8054 0.8697 0.2139; neighbours 2 U at 1.89–2.40 Å
O ×2 at 0.6160 0.4855 0.8026; neighbours 2 U at 1.85–2.55 Å
O ×2 at 0.5964 0.2545 0.1601; neighbours 2 U at 1.89–2.37 Å
O ×2 at 0.8706 0.5969 0.6337; neighbours 1 U at 1.78 Å
O ×2 at 0.5691 0.8940 0.0648; neighbours 1 Cl at 1.50 Å, 1 U at 2.70 Å
O ×2 at 0.0626 0.2290 0.5041; neighbours 1 Cl at 1.47 Å
O ×2 at 0.9813 0.0878 0.0880; neighbours 1 Cl at 1.49 Å, 1 U at 2.63 Å
O ×2 at 0.3404 0.6334 0.5069; neighbours 1 Cl at 1.47 Å
O ×2 at 0.4014 0.9055 0.1969; neighbours 2 U at 2.07–2.11 Å
O ×2 at 0.9269 0.3283 0.7306; neighbours 3 U at 2.20–2.29 Å
O ×2 at 0.6147 0.0952 0.2965; neighbours 2 U at 2.06–2.13 Å
O ×2 at 0.0501 0.6733 0.7789; neighbours 3 U at 2.19–2.33 Å
Volume 114.6 Å³ per formula unit, formation energy −1.683 eV/atom